Relaxed crystal structures (calculated, machine-learned potential, ±0.7 kcal/mol per atom)

Pb3Y2Sn3S12
Space group Pmc2_1 (No. 26), 40 atoms in the conventional cell
Cell: a = 3.869 Å, b = 20.128 Å, c = 11.479 Å
Y ×2 at 0.0000 0.5883 0.5503; neighbours 8 S at 2.80–3.05 Å
Y ×2 at 0.0000 0.8939 0.8666; neighbours 7 S at 2.75–2.82 Å
Sn ×2 at 0.5000 0.7506 0.6918; neighbours 6 S at 2.50–2.61 Å
Sn ×2 at 0.5000 0.9095 0.1739; neighbours 6 S at 2.51–2.59 Å
Sn ×2 at 0.5000 0.5713 0.2016; neighbours 5 S at 2.43–2.54 Å
Pb ×2 at 0.0000 0.6223 0.9249; neighbours 8 S at 2.86–3.19 Å
Pb ×2 at 0.0000 0.7374 0.2885; neighbours 8 S at 2.93–3.18 Å
Pb ×2 at 0.0000 0.9140 0.4863; neighbours 7 S at 2.86–3.21 Å
S ×2 at 0.0000 0.9803 0.2573; neighbours 2 Sn at 2.59 Å, 1 Y at 2.82 Å, 1 Pb at 2.95 Å
S ×2 at 0.0000 0.8389 0.0923; neighbours 2 Sn at 2.58 Å, 1 Y at 2.82 Å, 1 Pb at 3.04 Å
S ×2 at 0.0000 0.7566 0.8443; neighbours 2 Sn at 2.61 Å, 1 Y at 2.78 Å, 1 Pb at 2.86 Å
S ×2 at 0.0000 0.7397 0.5475; neighbours 2 Sn at 2.56 Å, 1 Pb at 2.97 Å, 1 Y at 3.05 Å
S ×2 at 0.0000 0.5046 0.2577; neighbours 2 Sn at 2.44 Å, 1 Y at 3.03 Å, 1 Pb at 3.19 Å
S ×2 at 0.5000 0.9684 0.9814; neighbours 1 Sn at 2.51 Å, 2 Y at 2.78 Å, 2 Pb at 3.06 Å
S ×2 at 0.5000 0.8754 0.6988; neighbours 1 Sn at 2.51 Å, 2 Y at 2.75 Å, 2 Pb at 3.21 Å
S ×2 at 0.5000 0.8402 0.3556; neighbours 1 Sn at 2.51 Å, 4 Pb at 2.86–2.93 Å
S ×2 at 0.5000 0.6762 0.0966; neighbours 1 Sn at 2.43 Å, 4 Pb at 2.97–3.18 Å
S ×2 at 0.5000 0.6376 0.3896; neighbours 1 Sn at 2.54 Å, 2 Y at 2.85 Å, 2 Pb at 3.02 Å
S ×2 at 0.5000 0.6272 0.7149; neighbours 1 Sn at 2.50 Å, 2 Y at 2.82 Å, 2 Pb at 3.09 Å
S ×2 at 0.5000 0.5100 0.0107; neighbours 1 Sn at 2.51 Å, 2 Y at 2.80 Å, 2 Pb at 3.13 Å
Volume 446.9 Å³ per formula unit, formation energy -460 kcal/mol

SrPbS2
Space group R-3m (No. 166), 12 atoms in the conventional cell
Cell: a = 4.212 Å, c = 20.698 Å
Sr ×3 at 0.6667 0.3333 0.8333; neighbours 6 S at 2.97 Å
Pb ×3 at 0.3333 0.6667 0.6667; neighbours 6 S at 2.99 Å
S ×6 at 0.0000 0.0000 0.7508; neighbours 3 Sr at 2.97 Å, 3 Pb at 2.99 Å
Volume 106.0 Å³ per formula unit, formation energy -134 kcal/mol

---

Pb3SO6 polymorphs (±7 meV/atom)

a) P-1, 161.1 Å³ per formula unit, relative energy 2 meV/atom; a = 5.845 Å, b = 7.435 Å, c = 7.440 Å, α = 85.4 °, β = 89.3 °, γ = 89.6 °
   Pb: 5 to 6 O at 2.21–3.01 Å
   S: 4 O at 1.47–1.49 Å
   O: 0 to 1 S at 1.47–1.49 Å, 2 to 4 Pb at 2.21–3.01 Å
b) P-1, 159.8 Å³ per formula unit, relative energy 0 meV/atom; a = 5.734 Å, b = 7.122 Å, c = 8.008 Å, α = 101.9 °, β = 90.8 °, γ = 92.0 °
   Pb: 5 to 7 O at 2.18–3.07 Å
   S: 4 O at 1.46–1.50 Å
   O: 0 to 1 S at 1.46–1.50 Å, 2 to 4 Pb at 2.18–3.07 Å
c) P2_1/m, 159.1 Å³ per formula unit, relative energy 0 meV/atom; a = 7.094 Å, b = 5.727 Å, c = 8.010 Å, β = 102.1 °
   Pb: 5 to 7 O at 2.18–3.08 Å
   S: 4 O at 1.46–1.50 Å
   O: 1 to 4 Pb at 2.18–3.08 Å, 0 to 1 S at 1.46–1.50 Å

---

Pb–S compounds (±0.03 eV per atom of the compound)

compound,S per Pb,formation energy per Pb (eV),formation energy per S (eV)
PbS,1.00,-0.99,-0.99
PbS2,2.00,-0.92,-0.46